# Relaxed crystal structures (calculated, machine-learned potential, ±3 kJ/mol per atom)

Al2Fe2Bi2O9
Space group Pbam (No. 55), 30 atoms in the conventional cell
Cell: a = 7.873 Å, b = 8.220 Å, c = 5.787 Å
Al ×4; neighbours 6 O at 1.88–1.95 Å
Fe ×4; neighbours 4 O at 1.82–1.89 Å
Bi ×4; neighbours 4 O at 2.10–2.49 Å
O ×8; neighbours 1 Fe at 1.89 Å, 1 Al at 1.92 Å, 1 Bi at 2.10 Å
O ×4; neighbours 2 Al at 1.95 Å, 2 Bi at 2.14–2.49 Å
O ×4; neighbours 1 Fe at 1.85 Å, 2 Al at 1.88 Å
O ×2; neighbours 2 Fe at 1.82 Å
Volume 187.3 Å³ per formula unit, formation energy -3067 kJ/mol

Al2Fe3Bi3O12
Space group P1 (No. 1), 20 atoms in the conventional cell
Cell: a = 5.283 Å, b = 5.475 Å, c = 9.340 Å, α = 73.30 °, β = 75.17 °, γ = 61.64 °
Al ×1; neighbours 6 O at 1.92–2.04 Å
Al ×1; neighbours 6 O at 1.86–2.04 Å
Fe ×1; neighbours 6 O at 1.91–2.33 Å
Fe ×1; neighbours 6 O at 1.96–2.22 Å
Fe ×1; neighbours 6 O at 1.93–2.34 Å
Bi ×1; neighbours 6 O at 2.15–2.60 Å
Bi ×1; neighbours 7 O at 2.26–2.86 Å
Bi ×1; neighbours 6 O at 2.20–2.49 Å
O ×1; neighbours 2 Fe at 1.91–2.07 Å, 1 Al at 2.04 Å, 1 Bi at 2.48 Å
O ×1; neighbours 1 Al at 1.93 Å, 2 Bi at 2.20–2.32 Å, 1 Fe at 2.22 Å
O ×1; neighbours 2 Al at 1.86–1.96 Å, 1 Bi at 2.15 Å, 1 Fe at 2.34 Å
O ×1; neighbours 2 Fe at 1.93–1.99 Å, 2 Bi at 2.37–2.48 Å
O ×1; neighbours 2 Fe at 1.91–2.11 Å, 2 Bi at 2.31–2.46 Å
O ×1; neighbours 2 Al at 1.88–1.92 Å, 1 Fe at 2.04 Å, 1 Bi at 2.31 Å
O ×1; neighbours 2 Fe at 1.93–2.33 Å, 1 Al at 1.95 Å, 1 Bi at 2.45 Å
O ×1; neighbours 1 Al at 1.92 Å, 1 Fe at 1.96 Å, 2 Bi at 2.26–2.34 Å
O ×1; neighbours 2 Fe at 1.94–1.99 Å, 2 Bi at 2.23–2.49 Å
O ×1; neighbours 2 Al at 2.00–2.04 Å, 1 Fe at 2.00 Å, 1 Bi at 2.51 Å
O ×1; neighbours 2 Fe at 1.96–2.18 Å, 3 Bi at 2.26–2.86 Å
O ×1; neighbours 1 Fe at 1.95 Å, 2 Al at 1.97–2.01 Å, 1 Bi at 2.49 Å
Volume 225.4 Å³ per formula unit, formation energy -3560 kJ/mol

Al3Bi5I12
Space group Pnma (No. 62), 80 atoms in the conventional cell
Cell: a = 21.437 Å, b = 18.593 Å, c = 8.036 Å
Al ×4; neighbours 4 I at 2.53 Å
Al ×8; neighbours 4 I at 2.51–2.56 Å
Bi ×8; neighbours 3 I at 3.57–3.72 Å
Bi ×4; neighbours 3 I at 3.65–3.73 Å
Bi ×4; neighbours 2 I at 3.59 Å
Bi ×4; neighbours 4 I at 3.50–3.69 Å
I ×4; neighbours 1 Al at 2.53 Å, 1 Bi at 3.50 Å
I ×8; neighbours 1 Al at 2.56 Å, 1 Bi at 3.61 Å
I ×8; neighbours 1 Al at 2.51 Å, 1 Bi at 3.73 Å
I ×8; neighbours 1 Al at 2.54 Å, 1 Bi at 3.59 Å
I ×8; neighbours 1 Al at 2.56 Å, 2 Bi at 3.57–3.72 Å
I ×8; neighbours 1 Al at 2.53 Å, 1 Bi at 3.57 Å
I ×4; neighbours 1 Al at 2.53 Å, 2 Bi at 3.65–3.69 Å
Volume 800.7 Å³ per formula unit, formation energy -1058 kJ/mol

KPrAlBiO6
Space group F-43m (No. 216), 40 atoms in the conventional cell
Cell: a = 7.845 Å
K ×4; neighbours 12 O at 2.77 Å
Pr ×4; neighbours 12 O at 2.77 Å
Al ×4; neighbours 6 O at 1.89 Å
Bi ×4; neighbours 6 O at 2.04 Å
O ×24; neighbours 1 Al at 1.89 Å, 1 Bi at 2.04 Å, 2 Pr at 2.77 Å, 2 K at 2.77 Å
Volume 120.7 Å³ per formula unit, formation energy -2235 kJ/mol

MgAlBi12O20
Space group C2 (No. 5), 68 atoms in the conventional cell
Cell: a = 14.464 Å, b = 10.175 Å, c = 10.190 Å, β = 134.43 °
Mg ×2; neighbours 4 O at 1.91–2.13 Å
Al ×2; neighbours 4 O at 1.78 Å
Bi ×4; neighbours 5 O at 2.08–2.85 Å
Bi ×4; neighbours 5 O at 2.02–2.83 Å
Bi ×4; neighbours 4 O at 2.11–2.39 Å
Bi ×4; neighbours 5 O at 2.06–2.81 Å
Bi ×4; neighbours 5 O at 2.10–2.68 Å
Bi ×4; neighbours 5 O at 2.07–2.67 Å
O ×4; neighbours 1 Al at 1.78 Å, 3 Bi at 2.32–2.81 Å
O ×4; neighbours 1 Al at 1.79 Å, 3 Bi at 2.26–2.85 Å
O ×4; neighbours 3 Bi at 2.08–2.69 Å
O ×4; neighbours 1 Mg at 1.91 Å, 2 Bi at 2.02–2.39 Å
O ×4; neighbours 3 Bi at 2.11–2.68 Å, 1 Mg at 2.13 Å
O ×4; neighbours 3 Bi at 2.06–2.67 Å
O ×4; neighbours 3 Bi at 2.10–2.83 Å
O ×4; neighbours 3 Bi at 2.07–2.44 Å
O ×4; neighbours 3 Bi at 2.13–2.30 Å
O ×4; neighbours 3 Bi at 2.20–2.23 Å
Volume 535.5 Å³ per formula unit, formation energy -4408 kJ/mol

MgAlBi12O20
Space group P1 (No. 1), 34 atoms in the conventional cell
Cell: a = 8.881 Å, b = 9.120 Å, c = 9.129 Å, α = 113.18 °, β = 112.51 °, γ = 101.96 °
Mg ×1; neighbours 5 O at 1.97–2.29 Å
Al ×1; neighbours 4 O at 1.75–1.77 Å
Bi ×1; neighbours 6 O at 2.11–2.90 Å
Bi ×1; neighbours 6 O at 2.09–2.91 Å
Bi ×1; neighbours 5 O at 2.12–2.76 Å
Bi ×1; neighbours 4 O at 2.09–2.56 Å
Bi ×1; neighbours 5 O at 2.08–2.68 Å
Bi ×1; neighbours 4 O at 2.07–2.57 Å
Bi ×1; neighbours 4 O at 2.06–2.48 Å
Bi ×1; neighbours 4 O at 2.13–2.27 Å
Bi ×1; neighbours 3 O at 2.10–2.39 Å
Bi ×1; neighbours 6 O at 2.10–2.90 Å
Bi ×1; neighbours 4 O at 2.04–2.87 Å
Bi ×1; neighbours 5 O at 2.15–2.65 Å
O ×1; neighbours 1 Al at 1.77 Å, 2 Bi at 2.15–2.31 Å
O ×1; neighbours 1 Al at 1.77 Å, 1 Mg at 2.08 Å, 1 Bi at 2.22 Å
O ×1; neighbours 1 Al at 1.75 Å, 2 Bi at 2.14–2.51 Å
O ×1; neighbours 1 Al at 1.75 Å, 1 Mg at 1.97 Å, 2 Bi at 2.48–2.73 Å
O ×1; neighbours 3 Bi at 2.11–2.65 Å, 1 Mg at 2.29 Å
O ×1; neighbours 3 Bi at 2.09–2.90 Å
O ×1; neighbours 3 Bi at 2.12–2.56 Å
O ×1; neighbours 4 Bi at 2.09–2.90 Å
O ×1; neighbours 2 Bi at 2.08–2.13 Å
O ×1; neighbours 2 Bi at 2.07–2.21 Å
O ×1; neighbours 4 Bi at 2.06–2.91 Å
O ×1; neighbours 3 Bi at 2.13–2.31 Å
O ×1; neighbours 3 Bi at 2.10–2.68 Å
O ×1; neighbours 3 Bi at 2.10–2.46 Å
O ×1; neighbours 3 Bi at 2.04–2.76 Å
O ×1; neighbours 4 Bi at 2.15–2.62 Å
O ×1; neighbours 1 Mg at 2.06 Å, 3 Bi at 2.18–2.39 Å
O ×1; neighbours 3 Bi at 2.17–2.35 Å
O ×1; neighbours 1 Mg at 1.97 Å, 3 Bi at 2.21–2.38 Å
O ×1; neighbours 3 Bi at 2.12–2.43 Å
Volume 569.5 Å³ per formula unit, formation energy -4379 kJ/mol

---

# Relaxed crystal structures (±0.05 eV per atom)

MgAlBi12O20
Space group P1 (No. 1), 34 atoms in the conventional cell
Cell: a = 8.632 Å, b = 8.763 Å, c = 9.047 Å, α = 108.59 °, β = 107.46 °, γ = 110.11 °
Mg ×1; neighbours 4 O at 1.95–2.04 Å
Al ×1; neighbours 4 O at 1.75–1.81 Å
Bi ×1; neighbours 6 O at 2.10–2.90 Å
Bi ×1; neighbours 4 O at 2.09–2.68 Å
Bi ×1; neighbours 5 O at 2.05–2.85 Å
Bi ×1; neighbours 5 O at 2.11–2.88 Å
Bi ×1; neighbours 4 O at 2.20–2.47 Å
Bi ×1; neighbours 4 O at 2.09–2.72 Å
Bi ×1; neighbours 6 O at 2.11–2.85 Å
Bi ×1; neighbours 5 O at 2.08–2.91 Å
Bi ×1; neighbours 6 O at 2.15–2.83 Å
Bi ×1; neighbours 5 O at 2.03–2.65 Å
Bi ×1; neighbours 4 O at 2.06–2.60 Å
Bi ×1; neighbours 5 O at 2.09–2.71 Å
O ×1; neighbours 1 Al at 1.81 Å, 1 Mg at 1.97 Å, 1 Bi at 2.12 Å
O ×1; neighbours 1 Al at 1.77 Å, 2 Bi at 2.27–2.32 Å
O ×1; neighbours 1 Al at 1.77 Å, 1 Mg at 2.04 Å, 1 Bi at 2.45 Å
O ×1; neighbours 1 Al at 1.75 Å, 2 Bi at 2.15–2.60 Å
O ×1; neighbours 3 Bi at 2.09–2.83 Å
O ×1; neighbours 3 Bi at 2.09–2.91 Å
O ×1; neighbours 4 Bi at 2.05–2.71 Å
O ×1; neighbours 4 Bi at 2.13–2.90 Å
O ×1; neighbours 1 Mg at 1.98 Å, 2 Bi at 2.11–2.27 Å
O ×1; neighbours 3 Bi at 2.16–2.55 Å
O ×1; neighbours 4 Bi at 2.11–2.68 Å
O ×1; neighbours 4 Bi at 2.08–2.65 Å
O ×1; neighbours 4 Bi at 2.17–2.88 Å
O ×1; neighbours 3 Bi at 2.03–2.49 Å
O ×1; neighbours 3 Bi at 2.06–2.65 Å
O ×1; neighbours 3 Bi at 2.09–2.85 Å
O ×1; neighbours 3 Bi at 2.15–2.21 Å
O ×1; neighbours 4 Bi at 2.12–2.85 Å
O ×1; neighbours 3 Bi at 2.21–2.25 Å
O ×1; neighbours 1 Mg at 1.95 Å, 3 Bi at 2.21–2.72 Å
Volume 540.7 Å³ per formula unit, formation energy -45.93 eV per formula unit

Mg6AlBiO8
Space group P1 (No. 1), 16 atoms in the conventional cell
Cell: a = 4.094 Å, b = 4.095 Å, c = 11.081 Å, α = 91.02 °, β = 99.43 °, γ = 90.30 °
Mg ×1; neighbours 6 O at 2.05–2.42 Å
Mg ×1; neighbours 6 O at 1.99–2.18 Å
Mg ×1; neighbours 6 O at 2.04–2.18 Å
Mg ×1; neighbours 5 O at 2.04–2.11 Å
Mg ×1; neighbours 6 O at 2.04–2.19 Å
Mg ×1; neighbours 5 O at 2.04–2.12 Å
Al ×1; neighbours 4 O at 1.79–2.34 Å
Bi ×1; neighbours 2 O at 2.20 Å
O ×1; neighbours 1 Al at 1.85 Å, 5 Mg at 2.04–2.42 Å
O ×1; neighbours 5 Mg at 2.04–2.10 Å
O ×1; neighbours 5 Mg at 1.99–2.06 Å
O ×1; neighbours 5 Mg at 2.04–2.18 Å
O ×1; neighbours 1 Al at 1.79 Å, 1 Mg at 2.11 Å, 1 Bi at 2.20 Å
O ×1; neighbours 6 Mg at 2.05–2.18 Å
O ×1; neighbours 2 Al at 1.79–2.34 Å, 1 Mg at 2.11 Å, 1 Bi at 2.20 Å
O ×1; neighbours 6 Mg at 2.05–2.19 Å
Volume 183.2 Å³ per formula unit, formation energy -42.67 eV per formula unit

MnAlBiO5
Space group Pbam (No. 55), 32 atoms in the conventional cell
Cell: a = 7.353 Å, b = 8.430 Å, c = 5.650 Å
Mn ×4; neighbours 6 O at 1.89–1.91 Å, 1 Mn at 2.74 Å
Al ×4; neighbours 5 O at 1.81–1.88 Å
Bi ×4; neighbours 8 O at 2.35–2.59 Å
O ×4; neighbours 1 Al at 1.81 Å, 2 Mn at 1.89 Å
O ×4; neighbours 2 Al at 1.88 Å, 2 Bi at 2.39 Å
O ×8; neighbours 1 Al at 1.87 Å, 1 Mn at 1.90 Å, 2 Bi at 2.38–2.59 Å
O ×4; neighbours 2 Mn at 1.91 Å, 2 Bi at 2.35–2.38 Å
Volume 87.6 Å³ per formula unit, formation energy -17.19 eV per formula unit

AlBiN2
Space group Pbca (No. 61), 64 atoms in the conventional cell
Cell: a = 5.679 Å, b = 10.441 Å, c = 15.262 Å
Al ×8; neighbours 4 N at 1.88–1.92 Å
Al ×8; neighbours 4 N at 1.88–1.93 Å
Bi ×8; neighbours 3 N at 2.17–2.34 Å
Bi ×8; neighbours 4 N at 2.19–2.76 Å
N ×8; neighbours 2 Al at 1.88 Å, 2 Bi at 2.19–2.76 Å
N ×8; neighbours 2 Al at 1.88–1.90 Å, 1 Bi at 2.17 Å
N ×8; neighbours 2 Al at 1.92 Å, 2 Bi at 2.26–2.34 Å
N ×8; neighbours 2 Al at 1.88–1.93 Å, 2 Bi at 2.21–2.43 Å
Volume 56.6 Å³ per formula unit, formation energy -1.07 eV per formula unit

AlBiO3
Space group P1 (No. 1), 5 atoms in the conventional cell
Cell: a = 5.258 Å, b = 5.276 Å, c = 5.486 Å, α = 64.27 °, β = 64.18 °, γ = 66.15 °
Al ×1; neighbours 3 O at 1.69 Å
Bi ×1; neighbours 3 O at 2.02 Å
O ×1; neighbours 1 Al at 1.69 Å, 1 Bi at 2.02 Å
O ×1; neighbours 1 Al at 1.69 Å, 1 Bi at 2.03 Å
O ×1; neighbours 1 Al at 1.69 Å, 1 Bi at 2.03 Å
Volume 119.0 Å³ per formula unit, formation energy -8.88 eV per formula unit

AlBiO3
Space group R3c (No. 161), 30 atoms in the conventional cell
Cell: a = 5.351 Å, c = 13.297 Å
Al ×6; neighbours 6 O at 1.86–1.97 Å
Bi ×6; neighbours 9 O at 2.25–2.90 Å
O ×18; neighbours 2 Al at 1.86–1.97 Å, 3 Bi at 2.25–2.90 Å
Volume 55.0 Å³ per formula unit, formation energy -11.48 eV per formula unit